# Crystal structures (calculated, machine-learned potential, ±5 kJ/mol per atom)

K4Ru2H7P4O18
Space group P2_1 (No. 4), 70 atoms in the conventional cell
Cell: a = 9.065 Å, b = 9.298 Å, c = 10.097 Å, β = 90.94 °
K ×2 at 0.6175 0.2364 0.4023
K ×2 at 0.6105 0.3781 0.9802
K ×2 at 0.1171 0.2664 0.9080
K ×2 at 0.0914 0.1209 0.4662
P ×2 at 0.6469 0.7103 0.8215
P ×2 at 0.5280 0.6373 0.2874
P ×2 at 0.1429 0.7854 0.3195
P ×2 at 0.0361 0.8626 0.7828
H ×2 at 0.7405 0.5213 0.2549
H ×2 at 0.6702 0.0891 0.1238
H ×2 at 0.6521 0.8829 0.3817
H ×2 at 0.6428 0.3761 0.6535
H ×2 at 0.1741 0.4040 0.6227
H ×2 at 0.1563 0.6160 0.8749
H ×2 at 0.1330 0.1306 0.1533
Ru ×2 at 0.7509 0.0309 0.8600
Ru ×2 at 0.7504 0.9650 0.6406
O ×2 at 0.7351 0.9408 0.4163
O ×2 at 0.7466 0.4096 0.6399
O ×2 at 0.6995 0.6223 0.2818
O ×2 at 0.6839 0.7597 0.6798
O ×2 at 0.6641 0.8410 0.9154
O ×2 at 0.5390 0.1073 0.8518
O ×2 at 0.5325 0.0236 0.6164
O ×2 at 0.5022 0.7898 0.3330
O ×2 at 0.4990 0.6415 0.8300
O ×2 at 0.2368 0.5583 0.9149
O ×2 at 0.2357 0.0966 0.1293
O ×2 at 0.2020 0.8878 0.7820
O ×2 at 0.1765 0.7342 0.1775
O ×2 at 0.1752 0.6605 0.4162
O ×2 at 0.0381 0.4627 0.1132
O ×2 at 0.0350 0.4018 0.3540
O ×2 at 0.0091 0.7045 0.8150
O ×2 at 0.9910 0.8448 0.3309
Volume 425.4 Å³ per formula unit, formation energy -6495 kJ/mol

K2H3PSO8
Space group P1 (No. 1), 30 atoms in the conventional cell
Cell: a = 7.036 Å, b = 7.355 Å, c = 7.371 Å, α = 87.86 °, β = 89.44 °, γ = 81.04 °
K ×1 at 0.6031 0.7925 0.2937
K ×1 at 0.9052 0.6983 0.8056
K ×1 at 0.3906 0.2042 0.7019
K ×1 at 0.0895 0.3006 0.2012
P ×1 at 0.0947 0.7601 0.2905
P ×1 at 0.9158 0.2428 0.7056
H ×1 at 0.2765 0.6105 0.5066
H ×1 at 0.2211 0.8991 0.0641
H ×1 at 0.7258 0.4011 0.5069
H ×1 at 0.7819 0.1014 0.9210
H ×1 at 0.0015 0.9805 0.4894
H ×1 at 0.4961 0.4712 0.0094
S ×1 at 0.4046 0.7424 0.7924
S ×1 at 0.5982 0.2584 0.2130
O ×1 at 0.2012 0.9120 0.2001
O ×1 at 0.3087 0.5970 0.7164
O ×1 at 0.8008 0.0894 0.7889
O ×1 at 0.6875 0.4078 0.2814
O ×1 at 0.9805 0.8497 0.4537
O ×1 at 0.5258 0.6613 0.9485
O ×1 at 0.0237 0.1630 0.5420
O ×1 at 0.4706 0.3416 0.0493
O ×1 at 0.9742 0.6782 0.1633
O ×1 at 0.5225 0.8205 0.6553
O ×1 at 0.0264 0.3174 0.8479
O ×1 at 0.4701 0.1851 0.3408
O ×1 at 0.2542 0.6068 0.3723
O ×1 at 0.2557 0.8898 0.8605
O ×1 at 0.7529 0.4053 0.6369
O ×1 at 0.7405 0.1123 0.1415
Volume 188.3 Å³ per formula unit, formation energy -2784 kJ/mol

K4H5PS3O16
Space group P1 (No. 1), 29 atoms in the conventional cell
Cell: a = 7.123 Å, b = 7.442 Å, c = 7.538 Å, α = 71.44 °, β = 88.31 °, γ = 86.23 °
K ×1 at 0.1688 0.1798 0.3376
K ×1 at 0.4719 0.2651 0.7745
K ×1 at 0.5342 0.7465 0.2236
K ×1 at 0.8347 0.8078 0.6571
P ×1 at 0.9630 0.2766 0.8059
H ×1 at 0.0153 0.4674 0.5240
H ×1 at 0.1266 0.0628 0.0364
H ×1 at 0.2447 0.5836 0.9708
H ×1 at 0.7472 0.4261 0.0353
H ×1 at 0.8690 0.9842 0.9142
S ×1 at 0.0327 0.7206 0.1994
S ×1 at 0.3676 0.7827 0.7276
S ×1 at 0.6300 0.2203 0.2751
O ×1 at 0.0675 0.3438 0.6140
O ×1 at 0.1234 0.1995 0.9503
O ×1 at 0.1545 0.5630 0.1738
O ×1 at 0.1511 0.8788 0.1926
O ×1 at 0.1959 0.9003 0.6689
O ×1 at 0.3076 0.5808 0.8512
O ×1 at 0.5183 0.1463 0.1580
O ×1 at 0.4727 0.7404 0.5768
O ×1 at 0.5221 0.2540 0.4286
O ×1 at 0.4836 0.8545 0.8428
O ×1 at 0.6807 0.4255 0.1542
O ×1 at 0.8054 0.1089 0.3313
O ×1 at 0.8463 0.1065 0.8071
O ×1 at 0.8391 0.4322 0.8372
O ×1 at 0.8909 0.7867 0.0500
O ×1 at 0.9351 0.6553 0.3817
Volume 377.9 Å³ per formula unit, formation energy -5170 kJ/mol

K2H4PS3O2
Space group P2_1/c (No. 14), 48 atoms in the conventional cell
Cell: a = 7.869 Å, b = 11.198 Å, c = 11.527 Å, β = 128.98 °
K ×4 at 0.5013 0.2734 0.9008
K ×4 at 0.0190 0.3483 0.4685
P ×4 at 0.1413 0.0346 0.6127
H ×4 at 0.3627 0.5116 0.7901
H ×4 at 0.8291 0.5174 0.2110
H ×4 at 0.7348 0.0523 0.0769
H ×4 at 0.5880 0.0026 0.9149
S ×4 at 0.9856 0.8540 0.3218
S ×4 at 0.3387 0.1235 0.5864
S ×4 at 0.2881 0.8876 0.7429
O ×4 at 0.2314 0.4622 0.7398
O ×4 at 0.7175 0.0510 0.9856
Volume 197.4 Å³ per formula unit, formation energy −1301 kJ/mol

K2H4PSe3O2
Space group Cmce (No. 64), 96 atoms in the conventional cell
Cell: a = 11.807 Å, b = 12.485 Å, c = 11.716 Å
K ×8 at 0.0000 0.9640 0.8594
K ×8 at 0.2500 0.1556 0.7500
P ×8 at 0.0000 0.9158 0.5345
H ×16 at 0.2949 0.1054 0.5035
H ×16 at 0.8870 0.6890 0.5268
Se ×16 at 0.8465 0.9017 0.6374
Se ×8 at 0.0000 0.6877 0.8847
O ×16 at 0.3637 0.1172 0.5482
Volume 215.9 Å³ per formula unit, formation energy −1212 kJ/mol